# Relaxed crystal structures (computed, machine-learned potential, ±0.7 kcal/mol per atom)

Li4CoMn3O8
Space group P-1 (No. 2), 16 atoms in the conventional cell
Cell: a = 4.948 Å, b = 5.229 Å, c = 5.930 Å, α = 68.93 °, β = 86.17 °, γ = 77.58 °
Li ×2 at 0.7498 0.4964 0.1204; neighbours 6 O at 2.07–2.21 Å
Li ×2 at 0.7474 0.4835 0.6188; neighbours 5 O at 2.05–2.10 Å
Mn ×1 at 0.0000 0.0000 0.5000; neighbours 6 O at 1.92–2.22 Å
Mn ×2 at 0.4968 0.0055 0.7551; neighbours 6 O at 1.90–2.26 Å
Co ×1 at 0.0000 0.0000 0.0000; neighbours 6 O at 1.92–1.96 Å
O ×2 at 0.8651 0.7635 0.2984; neighbours 2 Mn at 1.91–2.22 Å, 1 Co at 1.93 Å, 3 Li at 2.05–2.21 Å
O ×2 at 0.3622 0.7640 0.0437; neighbours 2 Mn at 1.90–2.21 Å, 1 Co at 1.92 Å, 3 Li at 2.07–2.11 Å
O ×2 at 0.8780 0.7949 0.8194; neighbours 2 Mn at 1.94 Å, 1 Co at 1.96 Å, 2 Li at 2.07 Å
O ×2 at 0.3651 0.7677 0.5453; neighbours 3 Mn at 1.92–2.26 Å, 3 Li at 2.07–2.10 Å
Volume 139.8 Å³ per formula unit, formation energy -763 kcal/mol

Li6CoMn3O10
Space group Cm (No. 8), 40 atoms in the conventional cell
Cell: a = 9.579 Å, b = 2.809 Å, c = 12.870 Å, β = 103.27 °
Li ×2 at 0.2981 0.0000 0.1179; neighbours 6 O at 1.91–2.18 Å
Li ×2 at 0.3992 0.5000 0.3091; neighbours 6 O at 1.97–2.28 Å
Li ×2 at 0.5095 0.0000 0.4776; neighbours 6 O at 1.93–2.36 Å
Li ×2 at 0.6071 0.5000 0.6790; neighbours 5 O at 1.93–2.11 Å
Li ×2 at 0.6938 0.0000 0.9104; neighbours 6 O at 2.08–2.36 Å
Li ×2 at 0.6947 0.5000 0.3904; neighbours 6 O at 1.97–2.16 Å
Mn ×2 at 0.4904 0.5000 0.0112; neighbours 6 O at 1.85–2.02 Å, 2 Mn at 2.81 Å
Mn ×2 at 0.3146 0.5000 0.5840; neighbours 6 O at 1.74–2.25 Å, 2 Mn at 2.81 Å
Mn ×2 at 0.8992 0.5000 0.7990; neighbours 6 O at 1.91–2.26 Å, 2 Mn at 2.81 Å
Co ×2 at 0.5957 0.0000 0.2073; neighbours 6 O at 1.83–2.07 Å
O ×2 at 0.1261 0.5000 0.0531; neighbours 2 Mn at 1.91 Å, 1 Co at 2.07 Å, 3 Li at 2.08–2.18 Å
O ×2 at 0.2276 0.0000 0.2450; neighbours 2 Co at 1.88 Å, 4 Li at 1.91–2.18 Å
O ×2 at 0.3605 0.5000 0.4610; neighbours 1 Mn at 1.74 Å, 5 Li at 1.98–2.16 Å
O ×2 at 0.4496 0.0000 0.6456; neighbours 3 Mn at 1.95–2.14 Å, 3 Li at 2.03–2.36 Å
O ×2 at 0.5317 0.5000 0.8644; neighbours 3 Mn at 1.95–2.02 Å, 2 Li at 2.08 Å
O ×2 at 0.4559 0.5000 0.1469; neighbours 1 Mn at 1.85 Å, 2 Co at 1.97 Å, 3 Li at 2.03–2.28 Å
O ×2 at 0.5470 0.0000 0.3365; neighbours 1 Co at 1.83 Å, 5 Li at 1.93–2.00 Å
O ×2 at 0.6806 0.5000 0.5510; neighbours 2 Mn at 1.88 Å, 4 Li at 1.93–2.20 Å
O ×2 at 0.7661 0.0000 0.7467; neighbours 3 Mn at 1.91–2.25 Å, 3 Li at 2.11–2.36 Å
O ×2 at 0.8540 0.5000 0.9639; neighbours 3 Mn at 1.92–2.26 Å, 3 Li at 2.08–2.17 Å
Volume 168.5 Å³ per formula unit, formation energy -934 kcal/mol

Li4Co3MnO8
Space group P-1 (No. 2), 16 atoms in the conventional cell
Cell: a = 4.878 Å, b = 5.682 Å, c = 5.685 Å, α = 60.76 °, β = 88.97 °, γ = 73.41 °
Li ×1 at 0.5000 0.0000 0.0000; neighbours 6 O at 2.06–2.17 Å
Li ×2 at 0.9924 0.0035 0.7430; neighbours 6 O at 1.95–2.21 Å
Li ×1 at 0.5000 0.0000 0.5000; neighbours 6 O at 2.08–2.18 Å
Mn ×1 at 0.5000 0.5000 0.0000; neighbours 6 O at 1.92–2.11 Å
Co ×2 at 0.9987 0.5033 0.7456; neighbours 6 O at 1.91–1.95 Å
Co ×1 at 0.5000 0.5000 0.5000; neighbours 6 O at 1.91–1.94 Å
O ×2 at 0.2368 0.2858 0.6037; neighbours 3 Co at 1.91 Å, 3 Li at 2.09–2.17 Å
O ×2 at 0.7566 0.2641 0.3857; neighbours 2 Co at 1.91 Å, 3 Li at 1.95–2.08 Å, 1 Mn at 2.11 Å
O ×2 at 0.7354 0.2811 0.8553; neighbours 1 Mn at 1.92 Å, 2 Co at 1.94 Å, 3 Li at 2.07–2.21 Å
O ×2 at 0.2335 0.2801 0.1028; neighbours 2 Co at 1.94 Å, 1 Mn at 1.94 Å, 3 Li at 2.04–2.18 Å
Volume 130.4 Å³ per formula unit, formation energy -682 kcal/mol

Li2CoMnO4
Space group P2/m (No. 10), 8 atoms in the conventional cell
Cell: a = 5.049 Å, b = 2.853 Å, c = 5.118 Å, β = 110.56 °
Li ×1 at 0.5000 0.5000 0.0000; neighbours 6 O at 2.14–2.27 Å
Li ×1 at 0.5000 0.0000 0.5000; neighbours 6 O at 2.06 Å
Mn ×1 at 0.0000 0.5000 0.5000; neighbours 6 O at 1.91–1.93 Å
Co ×1 at 0.0000 0.0000 0.0000; neighbours 6 O at 2.03–2.13 Å
O ×2 at 0.7700 0.0000 0.2788; neighbours 2 Mn at 1.93 Å, 3 Li at 2.06–2.14 Å, 1 Co at 2.13 Å
O ×2 at 0.7762 0.5000 0.7320; neighbours 1 Mn at 1.91 Å, 2 Co at 2.03 Å, 3 Li at 2.06–2.27 Å
Volume 69.0 Å³ per formula unit, formation energy -356 kcal/mol

Li9Co5Mn2O16
Space group P2/m (No. 10), 32 atoms in the conventional cell
Cell: a = 4.953 Å, b = 2.809 Å, c = 18.810 Å, β = 95.51 °
Li ×2 at 0.3516 0.5000 0.6314; neighbours 6 O at 2.06–2.11 Å
Li ×2 at 0.0980 0.5000 0.8819; neighbours 6 O at 2.08–2.22 Å
Li ×2 at 0.8518 0.0000 0.6315; neighbours 6 O at 2.05–2.11 Å
Li ×2 at 0.6039 0.0000 0.8790; neighbours 6 O at 1.95–2.15 Å
Li ×1 at 0.0000 0.0000 0.0000; neighbours 6 O at 1.99–2.04 Å
Mn ×1 at 0.5000 0.0000 0.5000; neighbours 6 O at 1.92–2.16 Å, 2 Mn at 2.81 Å
Mn ×1 at 0.0000 0.5000 0.5000; neighbours 6 O at 1.92–2.16 Å, 2 Mn at 2.81 Å
Co ×2 at 0.2267 0.0000 0.7532; neighbours 6 O at 1.91–1.93 Å
Co ×2 at 0.7269 0.5000 0.7535; neighbours 6 O at 1.92–1.93 Å
Co ×1 at 0.5000 0.5000 0.0000; neighbours 6 O at 1.79–1.91 Å
O ×2 at 0.6513 0.5000 0.5608; neighbours 3 Mn at 1.92–2.16 Å, 3 Li at 2.08–2.11 Å
O ×2 at 0.4131 0.5000 0.8059; neighbours 3 Co at 1.91 Å, 3 Li at 2.12–2.22 Å
O ×2 at 0.2291 0.5000 0.0569; neighbours 1 Co at 1.79 Å, 5 Li at 1.98–2.08 Å
O ×2 at 0.9614 0.5000 0.3010; neighbours 3 Co at 1.92 Å, 3 Li at 2.05–2.10 Å
O ×2 at 0.1513 0.0000 0.5608; neighbours 3 Mn at 1.92–2.16 Å, 3 Li at 2.08–2.11 Å
O ×2 at 0.9152 0.0000 0.8069; neighbours 3 Co at 1.92 Å, 3 Li at 2.13–2.15 Å
O ×2 at 0.6773 0.0000 0.0555; neighbours 2 Co at 1.91 Å, 4 Li at 1.95–2.09 Å
O ×2 at 0.4604 0.0000 0.3009; neighbours 3 Co at 1.92 Å, 3 Li at 2.06–2.09 Å
Volume 260.5 Å³ per formula unit, formation energy -1349 kcal/mol

Li3CoMnO5
Space group C2/m (No. 12), 40 atoms in the conventional cell
Cell: a = 21.002 Å, b = 2.848 Å, c = 5.832 Å, β = 97.46 °
Li ×2 at 0.0000 0.0000 0.5000; neighbours 6 O at 2.01–2.35 Å
Li ×4 at 0.8048 0.0000 0.9057; neighbours 6 O at 1.90–2.19 Å
Li ×4 at 0.5937 0.0000 0.2824; neighbours 6 O at 2.03–2.34 Å
Li ×2 at 0.0000 0.0000 0.0000; neighbours 6 O at 2.07–2.16 Å
Mn ×4 at 0.6995 0.5000 0.6045; neighbours 6 O at 1.81–1.99 Å
Co ×4 at 0.5876 0.0000 0.8096; neighbours 6 O at 1.76–2.47 Å
O ×4 at 0.8963 0.0000 0.9592; neighbours 4 Li at 1.90–2.16 Å, 2 Co at 1.96 Å
O ×4 at 0.7051 0.0000 0.3818; neighbours 3 Mn at 1.94–1.99 Å, 3 Li at 2.19–2.34 Å
O ×4 at 0.5035 0.0000 0.7436; neighbours 1 Co at 1.76 Å, 5 Li at 2.01–2.07 Å
O ×4 at 0.7944 0.5000 0.1795; neighbours 2 Mn at 1.89 Å, 3 Li at 2.08–2.17 Å, 1 Co at 2.47 Å
O ×4 at 0.6125 0.5000 0.5702; neighbours 1 Mn at 1.81 Å, 2 Co at 2.11 Å, 3 Li at 2.20–2.35 Å
Volume 86.5 Å³ per formula unit, formation energy -436 kcal/mol

Li9Co5Mn2O16
Space group P-1 (No. 2), 32 atoms in the conventional cell
Cell: a = 4.944 Å, b = 5.619 Å, c = 10.159 Å, α = 73.96 °, β = 76.71 °, γ = 73.46 °
Li ×2 at 0.4969 0.5556 0.1412; neighbours 6 O at 1.98–2.19 Å
Li ×2 at 0.4978 0.0560 0.1387; neighbours 6 O at 1.90–2.17 Å
Li ×2 at 0.5001 0.1731 0.3901; neighbours 6 O at 2.01–2.24 Å
Li ×2 at 0.4890 0.6895 0.3892; neighbours 6 O at 1.96–2.28 Å
Li ×1 at 0.0000 0.0000 0.5000; neighbours 6 O at 2.01 Å
Mn ×2 at 0.9991 0.7501 0.9997; neighbours 6 O at 1.88–1.91 Å, 2 Mn at 2.81 Å
Co ×2 at 0.9985 0.3723 0.2537; neighbours 6 O at 1.85–2.01 Å
Co ×2 at 0.9977 0.8753 0.2538; neighbours 6 O at 1.86–2.01 Å
Co ×1 at 0.0000 0.5000 0.5000; neighbours 6 O at 1.92 Å
O ×2 at 0.2227 0.9125 0.0609; neighbours 2 Mn at 1.91 Å, 1 Co at 2.01 Å, 3 Li at 2.14–2.17 Å
O ×2 at 0.2236 0.4150 0.0604; neighbours 2 Mn at 1.91 Å, 1 Co at 2.01 Å, 3 Li at 2.14–2.19 Å
O ×2 at 0.2139 0.5393 0.3150; neighbours 3 Co at 1.90–1.92 Å, 3 Li at 1.98–2.19 Å
O ×2 at 0.2243 0.0414 0.3049; neighbours 2 Co at 1.88 Å, 4 Li at 1.90–2.15 Å
O ×2 at 0.2272 0.1694 0.5711; neighbours 2 Co at 1.86–1.92 Å, 4 Li at 1.96–2.01 Å
O ×2 at 0.2271 0.6440 0.5723; neighbours 2 Co at 1.85–1.92 Å, 4 Li at 2.00–2.06 Å
O ×2 at 0.2213 0.7850 0.8181; neighbours 1 Mn at 1.91 Å, 2 Co at 1.94 Å, 3 Li at 2.02–2.24 Å
O ×2 at 0.2210 0.2843 0.8213; neighbours 1 Mn at 1.88 Å, 2 Co at 1.96 Å, 3 Li at 2.01–2.28 Å
Volume 256.5 Å³ per formula unit, formation energy -1380 kcal/mol

Li7CoMn4O12
Space group C2/m (No. 12), 48 atoms in the conventional cell
Cell: a = 12.830 Å, b = 2.817 Å, c = 11.471 Å, β = 102.98 °
Li ×2 at 0.0000 0.0000 0.5000; neighbours 6 O at 2.03–2.09 Å
Li ×4 at 0.0041 0.0000 0.7472; neighbours 6 O at 1.97–2.25 Å
Li ×4 at 0.1572 0.5000 0.9133; neighbours 6 O at 1.93–2.33 Å
Li ×4 at 0.8386 0.5000 0.5813; neighbours 6 O at 2.09–2.19 Å
Mn ×4 at 0.1558 0.5000 0.6621; neighbours 6 O at 1.78–2.12 Å, 2 Mn at 2.82 Å
Mn ×4 at 0.8364 0.5000 0.8327; neighbours 6 O at 1.93–2.15 Å, 2 Mn at 2.82 Å
Co ×2 at 0.0000 0.0000 0.0000; neighbours 6 O at 1.91–1.96 Å
O ×4 at 0.1646 0.0000 0.7800; neighbours 3 Mn at 1.94–2.15 Å, 3 Li at 2.01–2.10 Å
O ×4 at 0.8437 0.0000 0.9510; neighbours 2 Mn at 1.94 Å, 1 Co at 1.96 Å, 3 Li at 2.10–2.33 Å
O ×4 at 0.9966 0.5000 0.1119; neighbours 2 Co at 1.91 Å, 3 Li at 1.93–2.15 Å, 1 Mn at 2.09 Å
O ×4 at 0.0137 0.5000 0.6300; neighbours 1 Mn at 1.78 Å, 5 Li at 1.97–2.19 Å
O ×4 at 0.8330 0.0000 0.4453; neighbours 2 Mn at 1.90 Å, 4 Li at 2.09–2.15 Å
O ×4 at 0.6751 0.5000 0.2848; neighbours 3 Mn at 1.93–2.12 Å, 3 Li at 2.12–2.25 Å
Volume 202.0 Å³ per formula unit, formation energy -1153 kcal/mol